Lowest-energy products of mixtures of solids, 0 K (computed)

PdF2 + IrF4: no products of lower energy found
ZrTe2 + Ag: no products of lower energy found
3 SnBr4 + 4 Tm = 3 Sn + 4 TmBr3   -478 ± 9 kcal/mol
FeBr2 + IrBr3: no products of lower energy found